Crystal structures (calculated, machine-learned potential, ±1.2 kcal/mol per atom)

### HoNi3Ga2
Space group P-62m (No. 189), 18 atoms in the conventional cell
Cell: a = 8.704 Å, c = 4.042 Å
Ho ×2 at 0.6667 0.3333 0.5000; neighbours 9 Ni at 3.00–3.09 Å, 9 Ga at 3.20–3.23 Å, 2 Ho at 4.04 Å
Ho ×1 at 0.0000 0.0000 0.0000; neighbours 12 Ni at 2.82–3.26 Å, 6 Ga at 3.12 Å, 2 Ho at 4.04 Å
Ga ×3 at 0.4801 0.4801 0.0000; neighbours 6 Ni at 2.35–2.59 Å, 2 Ga at 2.95 Å, 4 Ho at 3.23 Å
Ga ×3 at 0.7275 0.7275 0.5000; neighbours 6 Ni at 2.41–2.47 Å, 2 Ga at 2.95 Å, 4 Ho at 3.12–3.20 Å
Ni ×6 at 0.8264 0.2001 0.0000; neighbours 4 Ga at 2.35–2.41 Å, 4 Ni at 2.53–3.02 Å, 3 Ho at 2.82–3.00 Å
Ni ×3 at 0.2936 0.2936 0.5000; neighbours 4 Ga at 2.47–2.59 Å, 4 Ni at 2.53 Å, 4 Ho at 3.09–3.26 Å
Volume 88.4 Å³ per formula unit, formation energy -84 kcal/mol

### Ca3BiAs
Space group Pm (No. 6), 5 atoms in the conventional cell
Cell: a = 4.712 Å, b = 5.325 Å, c = 7.202 Å, β = 94.52 °
Ca ×1 at 0.4817 0.5000 0.5799; neighbours 2 As at 2.94–2.96 Å, 2 Bi at 3.14 Å, 6 Ca at 3.58–3.63 Å
Ca ×1 at 0.5460 0.5000 0.0851; neighbours 2 As at 2.99 Å, 2 Bi at 3.31 Å, 2 Ca at 3.60–3.63 Å
Ca ×1 at 0.9970 0.0000 0.6591; neighbours 2 As at 2.92 Å, 2 Bi at 3.23 Å, 4 Ca at 3.58–3.62 Å
Bi ×1 at 0.4618 0.0000 0.3492; neighbours 6 Ca at 3.14–3.31 Å
As ×1 at 0.0135 0.5000 0.8268; neighbours 6 Ca at 2.92–3.00 Å
Volume 180.2 Å³ per formula unit, formation energy -110 kcal/mol